RuAl2 polymorphs (computed, ±1.9 kJ/mol)

1) I4/mmm, 41.0 Å³ per formula unit, energy above the lowest 5.7 kJ/mol; a = 3.119 Å, c = 8.419 Å
   Al (0.500, 0.500, 0.159): 5 Ru at 2.58–2.87 Å, 5 Al at 2.68 Å
   Ru (0.500, 0.500, 0.500): 10 Al at 2.58–2.87 Å, 4 Ru at 3.12 Å
2) Fddd, 41.1 Å³ per formula unit, energy above the lowest 0.0 kJ/mol; a = 4.693 Å, b = 7.978 Å, c = 8.781 Å; origin choice 2
   Al (0.125, 0.454, 0.625): 5 Ru at 2.57–2.71 Å, 5 Al at 2.60–2.73 Å
   Ru (0.125, 0.125, 0.625): 10 Al at 2.57–2.71 Å, 4 Ru at 3.19 Å

---

Isostructural MRu2Al, M = V, Nb and Ta, Fm-3m (No. 225) (±0.05 eV/atom)

compound  a (Å)  volume per formula unit (Å³)  energy of formation (eV/atom)
VRu2Al    5.959  52.9                          −0.649
NbRu2Al   6.133  57.7                          −0.683
TaRu2Al   6.126  57.5                          −0.776

---

Isostructural ERu2Al10, E = La, Ce, Pr, Nd, Sm, Gd, Tb, Ho and Er, Cmcm (No. 63) (±5 kJ/mol per atom)

{"compound": "LaRu2Al10", "a (Å)": "9.096", "b (Å)": "10.280", "c (Å)": "9.172", "E–Al distance (Å)": "3.20", "energy of formation (kJ/mol)": "-665"}
{"compound": "CeRu2Al10", "a (Å)": "9.051", "b (Å)": "10.252", "c (Å)": "9.131", "E–Al distance (Å)": "3.17", "energy of formation (kJ/mol)": "-680"}
{"compound": "PrRu2Al10", "a (Å)": "9.060", "b (Å)": "10.246", "c (Å)": "9.139", "E–Al distance (Å)": "3.17", "energy of formation (kJ/mol)": "-674"}
{"compound": "NdRu2Al10", "a (Å)": "9.052", "b (Å)": "10.234", "c (Å)": "9.129", "E–Al distance (Å)": "3.17", "energy of formation (kJ/mol)": "-673"}
{"compound": "SmRu2Al10", "a (Å)": "9.040", "b (Å)": "10.213", "c (Å)": "9.113", "E–Al distance (Å)": "3.15", "energy of formation (kJ/mol)": "-670"}
{"compound": "GdRu2Al10", "a (Å)": "9.035", "b (Å)": "10.198", "c (Å)": "9.099", "E–Al distance (Å)": "3.14", "energy of formation (kJ/mol)": "-664"}
{"compound": "TbRu2Al10", "a (Å)": "9.027", "b (Å)": "10.188", "c (Å)": "9.086", "E–Al distance (Å)": "3.13", "energy of formation (kJ/mol)": "-665"}
{"compound": "HoRu2Al10", "a (Å)": "9.025", "b (Å)": "10.172", "c (Å)": "9.068", "E–Al distance (Å)": "3.12", "energy of formation (kJ/mol)": "-661"}
{"compound": "ErRu2Al10", "a (Å)": "9.023", "b (Å)": "10.164", "c (Å)": "9.062", "E–Al distance (Å)": "3.11", "energy of formation (kJ/mol)": "-656"}